## LCuIn, L = Pr, Nd, Tb, Dy and Ho, space group P-62m (No. 189) (computed, ±5 kJ/mol per atom)

- PrCuIn: a 7.366 Å, c 4.212 Å, volume per formula unit 66.0 Å³, L–Cu distance 3.05 Å, formation energy -144 kJ/mol
- NdCuIn: a 7.358 Å, c 4.171 Å, volume per formula unit 65.2 Å³, L–Cu distance 3.04 Å, formation energy -145 kJ/mol
- TbCuIn: a 7.358 Å, c 3.964 Å, volume per formula unit 62.0 Å³, L–Cu distance 2.98 Å, formation energy -147 kJ/mol
- DyCuIn: a 7.350 Å, c 3.935 Å, volume per formula unit 61.4 Å³, L–Cu distance 2.97 Å, formation energy -149 kJ/mol
- HoCuIn: a 7.359 Å, c 3.887 Å, volume per formula unit 60.8 Å³, L–Cu distance 2.95 Å, formation energy -150 kJ/mol


## RDyTl2, R = Pm, Sm, Gd, Ho and Er, space group Fm-3m (No. 225) (±0.05 eV/atom)

compound: PmDyTl2, SmDyTl2, GdDyTl2, HoDyTl2, ErDyTl2
a (Å): 7.562, 7.558, 7.525, 7.480, 7.471
R–Tl distance (Å): 3.27, 3.27, 3.26, 3.24, 3.23
formation energy from the elements (eV/atom): -0.547, -0.549, -0.523, -0.518, -0.507